## K3Dy polymorphs (calculated, ±7 meV/atom)

a) Fm-3m, 255.6 Å³ per formula unit, energy above the lowest 7 meV/atom; a = 10.074 Å
   K (0.250, 0.250, 0.250): 10 K at 4.36–5.04 Å, 4 Dy at 4.36 Å
   K (0.500, 0.000, 0.000): 8 K at 4.36 Å
   Dy (0.000, 0.000, 0.000): 8 K at 4.36 Å
b) I4/mmm, 254.7 Å³ per formula unit, energy above the lowest 0 meV/atom; a = 6.284 Å, c = 12.901 Å
   K (0.000, 0.500, 0.250): 8 K at 4.44–4.50 Å, 4 Dy at 4.50 Å
   K (0.000, 0.000, 0.500): 4 Dy at 4.44 Å, 8 K at 4.50 Å
   Dy (0.500, 0.500, 0.500): 12 K at 4.44–4.50 Å
c) P6_3/mmc, 256.6 Å³ per formula unit, energy above the lowest 1 meV/atom; a = 8.961 Å, c = 7.376 Å
   K (0.338, 0.169, 0.750): 8 K at 4.42–4.54 Å, 4 Dy at 4.48 Å
   Dy (0.667, 0.333, 0.250): 12 K at 4.48 Å


## Relaxed crystal structures (±0.03 eV/atom)

KDyS2
Space group R-3m (No. 166), 12 atoms in the conventional cell
Cell: a = 4.029 Å, c = 21.704 Å
K ×3 at 0.0000 0.0000 0.5000; neighbours 6 S at 3.16 Å
Dy ×3 at 0.6667 0.3333 0.3333; neighbours 6 S at 2.75 Å
S ×6 at 0.6667 0.3333 0.5988; neighbours 3 Dy at 2.75 Å, 3 K at 3.16 Å
Volume 101.7 Å³ per formula unit, formation energy -2.174 eV/atom

NaLi5Mn2C2P2O14
Space group P1 (No. 1), 52 atoms in the conventional cell
Cell: a = 4.938 Å, b = 8.593 Å, c = 13.173 Å, α = 96.18 °, β = 90.53 °, γ = 95.71 °
Na ×1 at 0.8691 0.9178 0.4212; neighbours 7 O at 2.24–2.65 Å
Na ×1 at 0.2646 0.7650 0.0023; neighbours 7 O at 2.31–2.91 Å
Li ×1 at 0.7891 0.9212 0.8471; neighbours 3 O at 1.90–1.94 Å
Li ×1 at 0.2534 0.7195 0.7658; neighbours 5 O at 2.00–2.40 Å
Li ×1 at 0.2686 0.7249 0.4970; neighbours 5 O at 2.02–2.42 Å
Li ×1 at 0.2512 0.7179 0.2766; neighbours 4 O at 1.99–2.12 Å
Li ×1 at 0.7427 0.2906 0.7120; neighbours 4 O at 1.92–2.06 Å
Li ×1 at 0.7357 0.2998 0.4908; neighbours 4 O at 1.83–2.13 Å
Li ×1 at 0.7555 0.3034 0.2086; neighbours 4 O at 1.89–2.03 Å
Li ×1 at 0.7206 0.2498 0.0149; neighbours 4 O at 1.91–2.11 Å
Li ×1 at 0.2483 0.0827 0.1816; neighbours 4 O at 1.90–2.07 Å
Li ×1 at 0.1829 0.0752 0.6808; neighbours 4 O at 1.89–2.09 Å
Mn ×1 at 0.7746 0.6508 0.6254; neighbours 6 O at 2.10–2.45 Å
Mn ×1 at 0.7745 0.6562 0.1259; neighbours 6 O at 2.09–2.52 Å
Mn ×1 at 0.1976 0.3482 0.8629; neighbours 6 O at 2.09–2.36 Å
Mn ×1 at 0.2001 0.3433 0.3608; neighbours 5 O at 2.07–2.20 Å
P ×1 at 0.7177 0.5772 0.3711; neighbours 4 O at 1.53–1.55 Å
P ×1 at 0.7153 0.5947 0.8646; neighbours 4 O at 1.52–1.56 Å
P ×1 at 0.2531 0.4012 0.6138; neighbours 4 O at 1.53–1.56 Å
P ×1 at 0.2528 0.4156 0.1145; neighbours 4 O at 1.52–1.55 Å
C ×1 at 0.6533 0.9502 0.6364; neighbours 3 O at 1.27–1.30 Å
C ×1 at 0.7126 0.9687 0.1344; neighbours 3 O at 1.27–1.29 Å
C ×1 at 0.3822 0.0302 0.3868; neighbours 3 O at 1.26–1.30 Å
C ×1 at 0.3308 0.0513 0.8696; neighbours 3 O at 1.27–1.30 Å
O ×1 at 0.4025 0.9121 0.8698; neighbours 1 C at 1.28 Å, 2 Li at 1.93–2.10 Å, 1 Na at 2.33 Å
O ×1 at 0.3330 0.8817 0.3941; neighbours 1 C at 1.29 Å, 2 Li at 1.99–2.02 Å, 2 Na at 2.37–2.65 Å
O ×1 at 0.9587 0.9394 0.1218; neighbours 1 C at 1.27 Å, 1 Li at 1.90 Å, 1 Mn at 2.52 Å, 1 Na at 2.64 Å
O ×1 at 0.9027 0.9319 0.6154; neighbours 1 C at 1.29 Å, 1 Li at 1.89 Å, 1 Mn at 2.45 Å, 1 Na at 2.55 Å
O ×1 at 0.5304 0.8544 0.1472; neighbours 1 C at 1.29 Å, 1 Mn at 2.18 Å, 1 Na at 2.32 Å
O ×1 at 0.4792 0.8252 0.6241; neighbours 1 C at 1.30 Å, 2 Li at 2.03–2.40 Å, 1 Mn at 2.19 Å
O ×1 at 0.8126 0.6740 0.9696; neighbours 1 P at 1.53 Å, 1 Mn at 2.09 Å, 2 Na at 2.31–2.91 Å
O ×1 at 0.8264 0.7082 0.7865; neighbours 1 P at 1.56 Å, 2 Li at 1.94–2.12 Å, 1 Mn at 2.13 Å
O ×1 at 0.8585 0.6553 0.4701; neighbours 1 P at 1.53 Å, 1 Li at 2.07 Å, 1 Mn at 2.10 Å, 1 Na at 2.41 Å
O ×1 at 0.8216 0.6754 0.2870; neighbours 1 P at 1.53 Å, 1 Mn at 2.12 Å, 1 Li at 2.12 Å, 1 Na at 2.57 Å
O ×1 at 0.4010 0.5778 0.8589; neighbours 1 P at 1.54 Å, 1 Li at 2.00 Å, 1 Mn at 2.13 Å, 1 Na at 2.49 Å
O ×1 at 0.4047 0.5730 0.3792; neighbours 1 P at 1.55 Å, 2 Li at 2.08–2.12 Å, 1 Mn at 2.11 Å
O ×1 at 0.1686 0.5675 0.6365; neighbours 1 P at 1.53 Å, 2 Li at 2.04–2.42 Å, 1 Mn at 2.15 Å
O ×1 at 0.1857 0.5861 0.1394; neighbours 1 P at 1.54 Å, 1 Li at 2.03 Å, 1 Mn at 2.19 Å, 1 Na at 2.50 Å
O ×1 at 0.8111 0.4324 0.8382; neighbours 1 P at 1.52 Å, 1 Li at 1.96 Å, 1 Mn at 2.14 Å
O ×1 at 0.7777 0.4033 0.3508; neighbours 1 P at 1.55 Å, 2 Li at 1.97–2.13 Å, 1 Mn at 2.20 Å
O ×1 at 0.5688 0.4139 0.6077; neighbours 1 P at 1.56 Å, 2 Li at 1.97–2.05 Å, 1 Mn at 2.17 Å
O ×1 at 0.5665 0.4199 0.1073; neighbours 1 P at 1.55 Å, 2 Li at 2.01 Å, 1 Mn at 2.17 Å
O ×1 at 0.1587 0.2986 0.6978; neighbours 1 P at 1.54 Å, 2 Li at 1.92–2.06 Å, 1 Mn at 2.17 Å
O ×1 at 0.1236 0.3215 0.5130; neighbours 1 P at 1.53 Å, 1 Li at 1.92 Å, 1 Mn at 2.07 Å
O ×1 at 0.1596 0.3145 0.2001; neighbours 1 P at 1.54 Å, 2 Li at 1.99–2.07 Å, 1 Mn at 2.11 Å
O ×1 at 0.1041 0.3399 0.0171; neighbours 1 P at 1.52 Å, 1 Li at 1.97 Å, 1 Mn at 2.09 Å
O ×1 at 0.4926 0.1730 0.8990; neighbours 1 C at 1.27 Å, 1 Li at 1.91 Å, 1 Mn at 2.28 Å
O ×1 at 0.5893 0.1081 0.4298; neighbours 1 C at 1.26 Å, 1 Li at 1.83 Å, 1 Na at 2.24 Å
O ×1 at 0.0916 0.0723 0.8355; neighbours 1 C at 1.30 Å, 2 Li at 1.90–2.09 Å, 1 Mn at 2.36 Å
O ×1 at 0.2125 0.0963 0.3334; neighbours 1 C at 1.30 Å, 1 Li at 2.00 Å, 1 Mn at 2.12 Å, 1 Na at 2.54 Å
O ×1 at 0.6359 0.1079 0.1340; neighbours 1 C at 1.29 Å, 3 Li at 1.89–2.11 Å
O ×1 at 0.5760 0.0811 0.6718; neighbours 1 C at 1.27 Å, 2 Li at 1.92–1.94 Å
Volume 276.4 Å³ per formula unit, formation energy -2.329 eV/atom

Li9Co5Mn2O16
Space group P2/m (No. 10), 32 atoms in the conventional cell
Cell: a = 5.704 Å, b = 2.808 Å, c = 15.944 Å, β = 90.82 °
Li ×2 at 0.2421 0.0000 0.3833; neighbours 6 O at 2.03–2.23 Å
Li ×1 at 0.5000 0.5000 0.5000; neighbours 6 O at 2.00–2.10 Å
Li ×2 at 0.0014 0.5000 0.2482; neighbours 6 O at 1.99–2.11 Å
Li ×2 at 0.7503 0.0000 0.1249; neighbours 6 O at 2.05–2.10 Å
Li ×1 at 0.5000 0.5000 0.0000; neighbours 6 O at 2.07–2.09 Å
Li ×1 at 0.0000 0.5000 0.5000; neighbours 6 O at 2.02–2.04 Å
Mn ×2 at 0.7528 0.0000 0.3787; neighbours 6 O at 1.77–2.01 Å, 2 Mn at 2.81 Å
Co ×2 at 0.5012 0.5000 0.7513; neighbours 6 O at 1.91 Å
Co ×2 at 0.7498 0.0000 0.8757; neighbours 6 O at 1.91 Å
Co ×1 at 0.0000 0.5000 0.0000; neighbours 6 O at 1.91 Å
O ×2 at 0.5182 0.5000 0.3688; neighbours 1 Co at 1.92 Å, 2 Mn at 1.94 Å, 3 Li at 2.10–2.12 Å
O ×2 at 0.7472 0.0000 0.4897; neighbours 1 Mn at 1.77 Å, 5 Li at 2.00–2.03 Å
O ×2 at 0.0246 0.5000 0.6275; neighbours 2 Mn at 1.90 Å, 4 Li at 1.99–2.08 Å
O ×2 at 0.2721 0.0000 0.2437; neighbours 3 Co at 1.91 Å, 3 Li at 2.09–2.23 Å
O ×2 at 0.0223 0.5000 0.1196; neighbours 3 Co at 1.91 Å, 3 Li at 2.06–2.10 Å
O ×2 at 0.7718 0.0000 0.9956; neighbours 3 Co at 1.91 Å, 3 Li at 2.07–2.09 Å
O ×2 at 0.5220 0.5000 0.8708; neighbours 3 Co at 1.91 Å, 3 Li at 2.07–2.10 Å
O ×2 at 0.2731 0.0000 0.7469; neighbours 2 Co at 1.91 Å, 1 Mn at 2.01 Å, 3 Li at 2.05–2.11 Å
Volume 255.4 Å³ per formula unit, formation energy -1.913 eV/atom


## KDyP4O12 polymorphs (±7 meV/atom)

1) P2_1/c, 234.8 Å³ per formula unit, relative energy 0 meV/atom
   K: 11 O at 2.73–3.50 Å
   Dy: 8 O at 2.28–2.44 Å
   P: 4 O at 1.48–1.60 Å
   O: 1 to 2 P at 1.48–1.60 Å, 0 to 1 Dy at 2.28–2.44 Å, 0 to 2 K at 2.73–3.50 Å
2) C2/c, 230.2 Å³ per formula unit, relative energy 3 meV/atom
   K: 12 O at 2.71–3.55 Å
   Dy: 8 O at 2.33–2.39 Å
   P: 4 O at 1.47–1.60 Å
   O: 1 to 2 P at 1.47–1.60 Å, 0 to 1 Dy at 2.33–2.39 Å, 0 to 2 K at 2.71–3.55 Å


## SrLaDySnO6 polymorphs (±1.5 kcal/mol)

1) F-43m, 144.6 Å³ per formula unit, energy above the lowest 36.8 kcal/mol; a = 8.333 Å
   Sr: 12 O at 2.95 Å
   La: 12 O at 2.95 Å
   Dy: 6 O at 2.16 Å
   Sn: 6 O at 2.01 Å
   O: 1 Sn at 2.01 Å, 1 Dy at 2.16 Å, 2 La at 2.95 Å, 2 Sr at 2.95 Å
2) P4_2, 142.9 Å³ per formula unit, energy above the lowest 0.0 kcal/mol; a = 8.301 Å, c = 8.299 Å
   Sr: 10 O at 2.53–3.03 Å
   La: 8 O at 2.35–3.09 Å
   Dy: 6 O at 2.19–2.28 Å
   Sn: 6 O at 2.04–2.10 Å
   O: 1 Sn at 2.04–2.10 Å, 1 Dy at 2.19–2.28 Å, 1 to 2 La at 2.35–3.09 Å, 1 to 2 Sr at 2.53–3.03 Å


## Relaxed crystal structures (±0.05 eV per atom)

### LiDy3
Space group Pm-3m (No. 221), 4 atoms in the conventional cell
Cell: a = 4.841 Å
Li ×1 at 0.5000 0.5000 0.5000
Dy ×3 at 0.5000 0.0000 0.0000
Volume 113.4 Å³ per formula unit, formation energy 0.79 eV per formula unit
Same arrangement of atoms: K3Mg, Tb3Tm, MoTc3, InGa3

---

### Li3Dy
Space group P2_1/m (No. 11), 8 atoms in the conventional cell
Cell: a = 6.046 Å, b = 3.377 Å, c = 9.019 Å, β = 99.37 °
Li ×2 at 0.3794 0.2500 0.1049
Li ×2 at 0.9281 0.2500 0.1180
Li ×2 at 0.3112 0.2500 0.7228
Dy ×2 at 0.2295 0.7500 0.4222
Volume 90.8 Å³ per formula unit, formation energy 0.46 eV per formula unit


## Relaxed crystal structures (±0.03 eV per atom)

MgDy2Mn4O8
Space group I-4m2 (No. 119), 30 atoms in the conventional cell
Cell: a = 6.131 Å, c = 11.195 Å
Dy ×2 at 0.0000 0.5000 0.7500; neighbours 4 O at 2.22 Å
Dy ×2 at 0.5000 0.5000 0.5000; neighbours 4 O at 2.19 Å
Mg ×2 at 0.5000 0.0000 0.7500; neighbours 4 O at 1.97 Å
Mn ×8 at 0.2452 0.0000 0.5736; neighbours 5 O at 2.07–2.15 Å, 2 Mn at 2.69 Å
O ×8 at 0.5000 0.2223 0.6233; neighbours 1 Mg at 1.97 Å, 2 Mn at 2.15 Å, 1 Dy at 2.19 Å
O ×8 at 0.0000 0.2411 0.6114; neighbours 3 Mn at 2.07–2.15 Å, 1 Dy at 2.22 Å
Volume 210.4 Å³ per formula unit, formation energy -36.15 eV per formula unit

MgDyMn2O4
Space group R3m (No. 160), 24 atoms in the conventional cell
Cell: a = 3.422 Å, c = 33.369 Å
Dy ×3 at 0.6667 0.3333 0.1234; neighbours 6 O at 2.26 Å
Mg ×3 at 0.3333 0.6667 0.8824; neighbours 4 O at 1.96–2.04 Å
Mn ×3 at 0.6667 0.3333 0.9554; neighbours 2 O at 1.91 Å
Mn ×3 at 0.3333 0.6667 0.0293; neighbours 4 O at 2.04 Å
O ×3 at 0.3333 0.6667 0.8237; neighbours 1 Mg at 1.96 Å, 3 Dy at 2.27 Å
O ×3 at 0.3333 0.6667 0.0904; neighbours 1 Mn at 2.04 Å, 3 Dy at 2.26 Å
O ×3 at 0.6667 0.3333 0.0128; neighbours 4 Mn at 1.91–2.05 Å
O ×3 at 0.6667 0.3333 0.8978; neighbours 1 Mn at 1.92 Å, 3 Mg at 2.04 Å
Volume 112.8 Å³ per formula unit, formation energy -20.97 eV per formula unit

MgDyMn2O4
Space group R-3m (No. 166), 24 atoms in the conventional cell
Cell: a = 3.280 Å, c = 33.192 Å
Dy ×3 at 0.3333 0.6667 0.6667; neighbours 6 O at 2.23 Å
Mg ×3 at 0.6667 0.3333 0.8333; neighbours 6 O at 2.22 Å
Mn ×6 at 0.0000 0.0000 0.7614; neighbours 4 O at 1.97–2.26 Å
O ×6 at 0.0000 0.0000 0.7022; neighbours 1 Mn at 1.97 Å, 3 Dy at 2.23 Å
O ×6 at 0.0000 0.0000 0.8681; neighbours 3 Mg at 2.22 Å, 3 Mn at 2.26 Å
Volume 103.1 Å³ per formula unit, formation energy -19.56 eV per formula unit

Mg2Dy3MnS8
Space group C2/m (No. 12), 28 atoms in the conventional cell
Cell: a = 13.280 Å, b = 7.726 Å, c = 7.572 Å, β = 123.35 °
Dy ×2 at 0.5000 0.0000 0.5000; neighbours 6 S at 2.69–2.71 Å
Dy ×4 at 0.2500 0.7500 0.0000; neighbours 6 S at 2.68–2.73 Å
Mg ×4 at 0.1206 0.0000 0.3707; neighbours 4 S at 2.42–2.50 Å
Mn ×2 at 0.5000 0.0000 0.0000; neighbours 6 S at 2.50–2.74 Å
S ×4 at 0.2532 0.0000 0.7568; neighbours 1 Mg at 2.45 Å, 2 Dy at 2.68 Å, 1 Mn at 2.74 Å
S ×8 at 0.5042 0.7687 0.7732; neighbours 1 Mn at 2.50 Å, 1 Mg at 2.50 Å, 2 Dy at 2.71–2.73 Å
S ×4 at 0.7423 0.0000 0.7462; neighbours 1 Mg at 2.42 Å, 3 Dy at 2.69 Å
Volume 324.5 Å³ per formula unit, formation energy -26.11 eV per formula unit

Mg2DyMn3S8
Space group C2/m (No. 12), 28 atoms in the conventional cell
Cell: a = 13.422 Å, b = 7.064 Å, c = 7.217 Å, β = 122.24 °
Dy ×2 at 0.0000 0.5000 0.0000; neighbours 6 S at 2.64–2.74 Å
Mg ×4 at 0.8743 0.0000 0.6159; neighbours 4 S at 2.41–2.50 Å
Mn ×4 at 0.7500 0.2500 0.0000; neighbours 6 S at 2.39–2.69 Å
Mn ×2 at 0.0000 0.5000 0.5000; neighbours 6 S at 2.37–2.79 Å
S ×4 at 0.7451 0.0000 0.7683; neighbours 3 Mn at 2.41–2.79 Å, 1 Mg at 2.50 Å
S ×8 at 0.9859 0.7440 0.2620; neighbours 2 Mn at 2.37–2.69 Å, 1 Mg at 2.41 Å, 1 Dy at 2.64 Å
S ×4 at 0.7591 0.5000 0.7854; neighbours 2 Mn at 2.39 Å, 1 Mg at 2.46 Å, 1 Dy at 2.74 Å
Volume 289.4 Å³ per formula unit, formation energy -18.07 eV per formula unit

MgDyMoS4
Space group Imma (No. 74), 28 atoms in the conventional cell
Cell: a = 7.521 Å, b = 7.692 Å, c = 10.616 Å
Dy ×4 at 0.5000 0.5000 0.0000; neighbours 6 S at 2.68–2.71 Å
Mg ×4 at 0.0000 0.7500 0.8748; neighbours 4 S at 2.41–2.49 Å
Mo ×4 at 0.7500 0.7500 0.2500; neighbours 6 S at 2.51–2.54 Å
S ×8 at 0.0000 0.4726 0.7546; neighbours 1 Mg at 2.49 Å, 2 Mo at 2.54 Å, 1 Dy at 2.71 Å
S ×8 at 0.7466 0.2500 0.9866; neighbours 1 Mg at 2.41 Å, 1 Mo at 2.51 Å, 2 Dy at 2.68 Å
Volume 153.5 Å³ per formula unit, formation energy -10.19 eV per formula unit